# Crystal structures (calculated, machine-learned potential, ±0.05 eV/atom)

### HfRuTe
Space group F-43m (No. 216), 12 atoms in the conventional cell
Cell: a = 6.298 Å
Hf ×4 at 0.2500 0.2500 0.2500; neighbours 4 Te at 2.73 Å, 6 Ru at 3.15 Å
Te ×4 at 0.5000 0.5000 0.5000; neighbours 4 Ru at 2.73 Å, 4 Hf at 2.73 Å
Ru ×4 at 0.2500 0.2500 0.7500; neighbours 4 Te at 2.73 Å, 6 Hf at 3.15 Å
Volume 62.4 Å³ per formula unit, formation energy 0.185 eV/atom

### CdAl3
Space group Pm-3m (No. 221), 4 atoms in the conventional cell
Cell: a = 4.167 Å
Al ×3 at 0.5000 0.0000 0.0000; neighbours 4 Cd at 2.95 Å, 8 Al at 2.95 Å
Cd ×1 at 0.5000 0.5000 0.5000; neighbours 12 Al at 2.95 Å
Volume 72.4 Å³ per formula unit, formation energy 0.147 eV/atom

### Na9Mg5Ta7Si9S9O72
Space group P1 (No. 1), 111 atoms in the conventional cell
Cell: a = 8.713 Å, b = 8.738 Å, c = 22.119 Å, α = 89.43 °, β = 89.59 °, γ = 60.15 °
Na: neighbours 5 to 8 O at 2.21–3.04 Å
Mg: neighbours 6 O at 1.90–2.55 Å
Ta: neighbours 6 O at 1.82–2.23 Å
Si: neighbours 4 O at 1.54–1.73 Å
S: neighbours 4 O at 1.42–1.52 Å
O: neighbours 0 to 1 Si at 1.54–1.73 Å, 0 to 1 Mg at 1.90–2.55 Å, 0 to 2 Na at 2.21–3.04 Å, 0 to 1 S at 1.42–1.52 Å, 0 to 1 Ta at 1.82–2.23 Å
Volume 1460.4 Å³ per formula unit, formation energy -2.491 eV/atom

### Na2PrWO6
Space group Fm-3m (No. 225), 40 atoms in the conventional cell
Cell: a = 8.192 Å
Na ×8 at 0.2500 0.2500 0.2500; neighbours 12 O at 2.90 Å
Pr ×4 at 0.5000 0.5000 0.0000; neighbours 6 O at 2.19 Å
W ×4 at 0.0000 0.5000 0.0000; neighbours 6 O at 1.91 Å
O ×24 at 0.7670 0.5000 0.0000; neighbours 1 W at 1.91 Å, 1 Pr at 2.19 Å, 4 Na at 2.90 Å
Volume 137.4 Å³ per formula unit, formation energy -2.434 eV/atom